## Relaxed crystal structure (calculated, machine-learned potential, ±1.2 kcal/mol per atom)

### H2Te2O3F4
Space group Fdd2 (No. 43), 88 atoms in the conventional cell
Cell: a = 11.612 Å, b = 20.728 Å, c = 4.710 Å
Te ×16 at 0.3908 0.4489 0.7523; neighbours 2 O at 1.89–1.92 Å, 2 F at 1.94–2.02 Å
H ×16 at 0.1224 0.3969 0.7123; neighbours 1 O at 0.98 Å
O ×8 at 0.2500 0.2500 0.7966; neighbours 2 Te at 1.92 Å
O ×16 at 0.1828 0.3811 0.8412; neighbours 1 H at 0.98 Å, 1 Te at 1.89 Å
F ×16 at 0.2010 0.0389 0.4113; neighbours 1 Te at 1.94 Å
F ×16 at 0.2827 0.3201 0.2345; neighbours 1 Te at 2.02 Å
Volume 141.7 Å³ per formula unit, formation energy -410 kcal/mol